Crystal structures (calculated, machine-learned potential, ±0.03 eV per atom)

### MgVSi2O6
Space group Pbca (No. 61), 80 atoms in the conventional cell
Cell: a = 5.160 Å, b = 18.347 Å, c = 8.783 Å
Mg ×8; neighbours 6 O at 2.01–2.13 Å
V ×8; neighbours 6 O at 2.10–2.29 Å
Si ×8; neighbours 4 O at 1.59–1.67 Å
Si ×8; neighbours 4 O at 1.58–1.68 Å
O ×8; neighbours 1 Si at 1.59 Å, 1 Mg at 2.01 Å, 1 V at 2.10 Å
O ×8; neighbours 1 Si at 1.58 Å, 1 Mg at 2.02 Å, 1 V at 2.12 Å
O ×8; neighbours 1 Si at 1.61 Å, 2 Mg at 2.08–2.12 Å, 1 V at 2.12 Å
O ×8; neighbours 2 Si at 1.68 Å, 1 V at 2.29 Å
O ×8; neighbours 1 Si at 1.61 Å, 2 Mg at 2.03–2.13 Å, 1 V at 2.15 Å
O ×8; neighbours 2 Si at 1.65–1.67 Å, 1 V at 2.27 Å
Volume 103.9 Å³ per formula unit, formation energy −29.93 eV per formula unit

### Mg3V2Si4O14
Space group C2/c (No. 15), 92 atoms in the conventional cell
Cell: a = 16.579 Å, b = 7.523 Å, c = 9.725 Å, β = 123.66 °
Mg ×8; neighbours 5 O at 1.96–2.48 Å
Mg ×4; neighbours 4 O at 1.98–2.13 Å
V ×4; neighbours 6 O at 1.88–2.10 Å, 2 V at 2.84 Å
V ×4; neighbours 6 O at 1.89–2.19 Å, 2 V at 2.84 Å
Si ×8; neighbours 4 O at 1.61–1.62 Å
Si ×8; neighbours 4 O at 1.60–1.65 Å
O ×8; neighbours 1 Si at 1.65 Å, 2 Mg at 2.13 Å, 1 V at 2.19 Å
O ×8; neighbours 2 V at 1.88 Å, 1 Mg at 1.96 Å
O ×8; neighbours 1 Si at 1.60 Å, 1 Mg at 1.98 Å, 1 V at 2.10 Å
O ×8; neighbours 1 Si at 1.61 Å, 2 V at 2.00–2.10 Å, 1 Mg at 2.48 Å
O ×8; neighbours 2 Si at 1.62 Å
O ×8; neighbours 2 Si at 1.62–1.64 Å
O ×8; neighbours 1 Si at 1.61 Å, 2 Mg at 2.02–2.07 Å
Volume 252.4 Å³ per formula unit, formation energy −68.65 eV per formula unit

### Mg3V2Si3O12
Space group C2/c (No. 15), 160 atoms in the conventional cell
Cell: a = 11.627 Å, b = 16.454 Å, c = 10.059 Å, β = 125.18 °
Mg ×4; neighbours 8 O at 2.23–2.34 Å
Mg ×4; neighbours 8 O at 2.19–2.45 Å
Mg ×8; neighbours 8 O at 2.20–2.47 Å
Mg ×8; neighbours 8 O at 2.23–2.38 Å
V ×4; neighbours 6 O at 1.97–2.01 Å
V ×4; neighbours 6 O at 1.97–2.00 Å
V ×4; neighbours 6 O at 1.97–2.01 Å
V ×4; neighbours 6 O at 1.97–2.00 Å
Si ×8; neighbours 4 O at 1.63 Å
Si ×8; neighbours 4 O at 1.63 Å
Si ×8; neighbours 4 O at 1.63 Å
O ×8; neighbours 1 Si at 1.63 Å, 1 V at 2.01 Å, 2 Mg at 2.23–2.25 Å
O ×8; neighbours 1 Si at 1.63 Å, 1 V at 1.97 Å, 2 Mg at 2.23–2.38 Å
O ×8; neighbours 1 Si at 1.63 Å, 1 V at 2.00 Å, 2 Mg at 2.23–2.29 Å
O ×8; neighbours 1 Si at 1.64 Å, 1 V at 1.97 Å, 2 Mg at 2.26–2.34 Å
O ×8; neighbours 1 Si at 1.63 Å, 1 V at 2.01 Å, 2 Mg at 2.23 Å
O ×8; neighbours 1 Si at 1.63 Å, 1 V at 1.98 Å, 2 Mg at 2.20–2.47 Å
O ×8; neighbours 1 Si at 1.64 Å, 1 V at 1.97 Å, 2 Mg at 2.26–2.36 Å
O ×8; neighbours 1 Si at 1.64 Å, 1 V at 1.97 Å, 2 Mg at 2.27 Å
O ×8; neighbours 1 Si at 1.64 Å, 1 V at 1.97 Å, 2 Mg at 2.26–2.32 Å
O ×8; neighbours 1 Si at 1.63 Å, 1 V at 1.97 Å, 2 Mg at 2.19–2.47 Å
O ×8; neighbours 1 Si at 1.63 Å, 1 V at 2.00 Å, 2 Mg at 2.22–2.24 Å
O ×8; neighbours 1 Si at 1.63 Å, 1 V at 1.98 Å, 2 Mg at 2.20–2.45 Å
Volume 196.6 Å³ per formula unit, formation energy −60.07 eV per formula unit

### Mg2V2Si3O12
Space group I4_1/acd (No. 142), 152 atoms in the conventional cell
Cell: a = 11.510 Å, c = 11.698 Å
Mg ×16; neighbours 8 O at 2.15–2.41 Å
V ×16; neighbours 6 O at 1.89–1.92 Å
Si ×16; neighbours 4 O at 1.62–1.64 Å
Si ×8; neighbours 4 O at 1.64 Å
O ×32; neighbours 1 Si at 1.62 Å, 1 V at 1.91 Å, 1 Mg at 2.15 Å
O ×32; neighbours 1 Si at 1.64 Å, 1 V at 1.89 Å, 1 Mg at 2.32 Å
O ×32; neighbours 1 Si at 1.64 Å, 1 V at 1.92 Å, 2 Mg at 2.22–2.41 Å
Volume 193.7 Å³ per formula unit, formation energy −54.40 eV per formula unit
Same arrangement of atoms: Mg2Cr2Si3O12, Mg2Fe2Si3O12, Ca2Cr2Si3O12, Ca2Mn2Si3O12

### Mg14VSiO16
Space group P1 (No. 1), 32 atoms in the conventional cell
Cell: a = 4.272 Å, b = 8.408 Å, c = 8.414 Å, α = 89.86 °, β = 89.87 °, γ = 89.99 °
Mg ×1; neighbours 6 O at 2.05–2.14 Å
Mg ×1; neighbours 6 O at 1.96–2.14 Å
Mg ×1; neighbours 6 O at 2.08–2.16 Å
Mg ×1; neighbours 6 O at 2.09–2.18 Å
Mg ×1; neighbours 6 O at 2.10–2.14 Å
Mg ×1; neighbours 6 O at 2.10–2.14 Å
Mg ×1; neighbours 6 O at 2.10–2.14 Å
Mg ×1; neighbours 6 O at 2.09–2.19 Å
Mg ×1; neighbours 6 O at 2.10–2.14 Å
Mg ×1; neighbours 6 O at 2.06–2.17 Å
Mg ×1; neighbours 6 O at 2.05–2.21 Å
Mg ×1; neighbours 6 O at 2.08–2.17 Å
Mg ×1; neighbours 6 O at 2.02–2.14 Å
Mg ×1; neighbours 6 O at 2.07–2.19 Å
V ×1; neighbours 6 O at 2.02–2.15 Å
Si ×1; neighbours 3 O at 1.64–1.93 Å
O ×1; neighbours 5 Mg at 2.05–2.17 Å, 1 V at 2.14 Å
O ×1; neighbours 5 Mg at 1.96–2.16 Å
O ×1; neighbours 5 Mg at 2.04–2.14 Å, 1 V at 2.15 Å
O ×1; neighbours 1 Si at 1.93 Å, 5 Mg at 2.08–2.19 Å
O ×1; neighbours 6 Mg at 2.08–2.14 Å
O ×1; neighbours 6 Mg at 2.09–2.14 Å
O ×1; neighbours 6 Mg at 2.09–2.14 Å
O ×1; neighbours 6 Mg at 2.09–2.14 Å
O ×1; neighbours 4 Mg at 2.08–2.18 Å, 2 V at 2.13 Å
O ×1; neighbours 1 Si at 1.64 Å, 4 Mg at 2.16–2.19 Å
O ×1; neighbours 6 Mg at 2.10–2.14 Å
O ×1; neighbours 6 Mg at 2.06–2.16 Å
O ×1; neighbours 1 Si at 1.87 Å, 4 Mg at 2.12–2.21 Å, 1 V at 2.14 Å
O ×1; neighbours 1 V at 2.02 Å, 4 Mg at 2.07–2.16 Å
O ×1; neighbours 6 Mg at 2.02–2.14 Å
O ×1; neighbours 6 Mg at 2.08–2.17 Å
Volume 302.2 Å³ per formula unit, formation energy −92.57 eV per formula unit

### MgVSiO5
Space group Cc (No. 9), 32 atoms in the conventional cell
Cell: a = 6.156 Å, b = 8.327 Å, c = 7.060 Å, β = 113.85 °
Mg ×4; neighbours 5 O at 2.08–2.20 Å
V ×4; neighbours 6 O at 1.65–2.21 Å
Si ×4; neighbours 4 O at 1.62 Å
O ×4; neighbours 1 Si at 1.63 Å, 1 V at 1.97 Å, 1 Mg at 2.08 Å
O ×4; neighbours 1 Si at 1.63 Å, 1 V at 1.97 Å, 1 Mg at 2.08 Å
O ×4; neighbours 1 Si at 1.62 Å, 1 V at 1.95 Å, 1 Mg at 2.16 Å
O ×4; neighbours 1 Si at 1.63 Å, 1 V at 1.95 Å, 1 Mg at 2.20 Å
O ×4; neighbours 2 V at 1.65–2.21 Å, 1 Mg at 2.14 Å
Volume 82.8 Å³ per formula unit, formation energy −23.11 eV per formula unit

### Mg6VSiO8
Space group Cm (No. 8), 32 atoms in the conventional cell
Cell: a = 5.986 Å, b = 6.184 Å, c = 8.431 Å, β = 90.06 °
Mg ×2; neighbours 6 O at 2.13–2.15 Å
Mg ×2; neighbours 6 O at 2.09–2.38 Å
Mg ×4; neighbours 6 O at 2.09–2.17 Å
Mg ×4; neighbours 6 O at 2.14–2.17 Å
V ×2; neighbours 6 O at 2.05–2.15 Å
Si ×2; neighbours 3 O at 1.67–2.00 Å
O ×2; neighbours 1 Si at 2.00 Å, 1 V at 2.11 Å, 4 Mg at 2.14–2.17 Å
O ×2; neighbours 1 V at 2.05 Å, 4 Mg at 2.14–2.17 Å
O ×2; neighbours 6 Mg at 2.10–2.15 Å
O ×2; neighbours 6 Mg at 2.09–2.15 Å
O ×4; neighbours 4 Mg at 2.09–2.15 Å, 2 V at 2.15 Å
O ×4; neighbours 1 Si at 1.67 Å, 4 Mg at 2.09–2.38 Å
Volume 156.0 Å³ per formula unit, formation energy −42.99 eV per formula unit

### Mg6VSiO8
Space group Cm (No. 8), 32 atoms in the conventional cell
Cell: a = 5.992 Å, b = 6.126 Å, c = 8.478 Å, β = 90.01 °
Mg ×2; neighbours 6 O at 2.09–2.14 Å
Mg ×2; neighbours 6 O at 1.99–2.15 Å
Mg ×4; neighbours 6 O at 2.06–2.17 Å
Mg ×4; neighbours 6 O at 2.12–2.22 Å
V ×2; neighbours 6 O at 2.14–2.20 Å
Si ×2; neighbours 3 O at 1.68–2.07 Å
O ×2; neighbours 5 Mg at 2.10–2.15 Å, 1 V at 2.14 Å
O ×2; neighbours 5 Mg at 2.09–2.15 Å, 1 V at 2.15 Å
O ×2; neighbours 5 Mg at 2.07–2.16 Å, 1 Si at 2.07 Å
O ×2; neighbours 5 Mg at 1.99–2.16 Å
O ×4; neighbours 1 Si at 1.68 Å, 2 Mg at 2.17–2.22 Å, 2 V at 2.18 Å
O ×4; neighbours 6 Mg at 2.06–2.15 Å
Volume 155.6 Å³ per formula unit, formation energy −42.98 eV per formula unit